# Lowest-energy products of mixtures of solids, 0 K (computed, from a machine-learned potential)

Yb2S3 + PbS: no products of lower energy found

CaS + Np: no products of lower energy found

ReF7 + GaF3: no products of lower energy found

PmN + ScN: no products of lower energy found


XeF4 + CdF2: no products of lower energy found
LiF + Ba: no products of lower energy found
SbF5 + SnF2 = SbF3 + SnF4   -1.55 ± 0.07 eV
3 HgF2 + 2 Cr = 3 Hg + 2 CrF3   -9.93 ± 0.2 eV